Crystal structures (computed, from a machine-learned potential, ±0.05 eV per atom)

Ag4HgGe2S7
Space group Cc (No. 9), 56 atoms in the conventional cell
Cell: a = 17.475 Å, b = 6.744 Å, c = 10.526 Å, β = 93.03 °
Ag ×4 at 0.9986 0.8286 0.9992
Ag ×4 at 0.5592 0.1894 0.3867
Ag ×4 at 0.7118 0.2223 0.0948
Ag ×4 at 0.7761 0.3971 0.4581
Hg ×4 at 0.8461 0.8361 0.2693
Ge ×4 at 0.9265 0.3290 0.1727
Ge ×4 at 0.6374 0.6804 0.2464
S ×4 at 0.5317 0.3301 0.6041
S ×4 at 0.6677 0.3745 0.2905
S ×4 at 0.7259 0.8294 0.1350
S ×4 at 0.8421 0.2810 0.0136
S ×4 at 0.8843 0.1849 0.3441
S ×4 at 0.9599 0.3575 0.7035
S ×4 at 0.6125 0.8418 0.4173
Volume 309.7 Å³ per formula unit, formation energy -4.37 eV per formula unit

---

Na3N
Space group P6_3cm (No. 185), 24 atoms in the conventional cell
Cell: a = 7.590 Å, c = 7.671 Å
Na ×2 at 0.0000 0.0000 0.2023
Na ×4 at 0.6667 0.3333 0.2677
Na ×6 at 0.7158 0.0000 0.9199
Na ×6 at 0.6198 0.0000 0.5683
N ×6 at 0.6718 0.0000 0.2466
Volume 63.8 Å³ per formula unit, formation energy 1.07 eV per formula unit

---

NaGdCl4
Space group P-1 (No. 2), 12 atoms in the conventional cell
Cell: a = 6.574 Å, b = 6.695 Å, c = 6.935 Å, α = 89.64 °, β = 88.23 °, γ = 79.55 °
Na ×2 at 0.7722 0.8105 0.4595
Gd ×2 at 0.7886 0.2995 0.0558
Cl ×2 at 0.6026 0.2136 0.3744
Cl ×2 at 0.9462 0.5018 0.7518
Cl ×2 at 0.5743 0.6939 0.1174
Cl ×2 at 0.9133 0.0030 0.7842
Volume 150.0 Å³ per formula unit, formation energy -14.73 eV per formula unit

---

Sr2NiClO3
Space group P4/nmm (No. 129), 14 atoms in the conventional cell, origin choice 2
Cell: a = 3.819 Å, c = 14.373 Å
Sr ×2 at 0.2500 0.2500 0.9045
Sr ×2 at 0.2500 0.2500 0.6579
Ni ×2 at 0.7500 0.7500 0.7927
Cl ×2 at 0.7500 0.7500 0.5761
O ×2 at 0.7500 0.7500 0.9252
O ×4 at 0.2500 0.7500 0.7720
Volume 104.8 Å³ per formula unit, formation energy -16.59 eV per formula unit

* * *

QAgHg2, Q = Pm, Sm, Tb, Ho and Er, space group Fm-3m (No. 225) (±5 kJ/mol per atom)

| compound | a (Å) | Q–Hg distance (Å) | formation energy from the elements (kJ/mol) |
| --- | --- | --- | --- |
| PmAgHg2 | 7.053 | 3.05 | -185 |
| SmAgHg2 | 7.039 | 3.05 | -183 |
| TbAgHg2 | 6.971 | 3.02 | -178 |
| HoAgHg2 | 6.936 | 3.00 | -178 |
| ErAgHg2 | 6.919 | 3.00 | -174 |

* * *

Crystal structure (±0.03 eV per atom)

AgHg2NO5
Space group Pnma (No. 62), 36 atoms in the conventional cell
Cell: a = 6.099 Å, b = 6.680 Å, c = 12.593 Å
Ag ×4 at 0.7638 0.7500 0.6544; neighbours 5 O at 2.25–2.75 Å
Hg ×8 at 0.7974 0.9997 0.4018; neighbours 3 O at 2.01–2.73 Å
N ×4 at 0.2031 0.2500 0.8545; neighbours 3 O at 1.24 Å
O ×4 at 0.3288 0.2500 0.7770; neighbours 1 N at 1.24 Å
O ×4 at 0.1045 0.2500 0.5218; neighbours 2 Hg at 2.02 Å, 1 Ag at 2.36 Å
O ×4 at 0.8139 0.7500 0.8314; neighbours 2 Hg at 2.01 Å, 2 Ag at 2.25–2.75 Å
O ×8 at 0.6387 0.0887 0.6051; neighbours 1 N at 1.25 Å, 1 Ag at 2.47 Å, 1 Hg at 2.73 Å
Volume 128.3 Å³ per formula unit, formation energy -3.32 eV per formula unit

* * *

X2AgHg, X = Ce, Pr, Sm, Eu, Yb and Lu, space group Fm-3m (No. 225) (±0.05 eV per atom)

| compound | a (Å) | volume per formula unit (Å³) | shortest distance from X (Å) | energy of formation (eV per formula unit) |
| --- | --- | --- | --- | --- |
| Ce2AgHg | 7.554 | 107.8 | 3.27 | -1.54 |
| Pr2AgHg | 7.496 | 105.3 | 3.25 | -1.71 |
| Sm2AgHg | 7.396 | 101.1 | 3.20 | -1.84 |
| Eu2AgHg | 7.676 | 113.1 | 3.32 | -1.75 |
| Yb2AgHg | 7.354 | 99.4 | 3.18 | -1.79 |
| Lu2AgHg | 7.113 | 90.0 | 3.08 | -1.89 |

* * *

Polymorphs of LaAg2Hg (±7 meV/atom)

A) P1, 92.8 Å³ per formula unit, energy above the lowest 0 meV/atom
   La: 10 Ag at 3.08–3.73 Å, 4 Hg at 3.13 Å, 6 La at 4.83–4.85 Å
   Ag: 3 Ag at 2.87 Å, 3 Hg at 2.97 Å, 6 La at 3.50–3.73 Å
   Ag: 3 Ag at 2.87 Å, 4 La at 3.08–3.17 Å, 3 Hg at 3.24–3.26 Å
   Hg: 6 Ag at 2.97–3.26 Å, 4 La at 3.13 Å

B) Fm-3m, 89.8 Å³ per formula unit, energy above the lowest 5 meV/atom
   La: 8 Ag at 3.08 Å, 6 Hg at 3.55 Å, 12 La at 5.03 Å
   Ag: 4 Hg at 3.08 Å, 4 La at 3.08 Å, 6 Ag at 3.55 Å
   Hg: 8 Ag at 3.08 Å, 6 La at 3.55 Å

* * *

Q2AgHg, Q = La, Nd, Pm, Gd, Ho, Er and Tm, space group Fm-3m (No. 225) (±5 kJ/mol per atom)

| compound | a (Å) | volume per formula unit (Å³) | formation energy from the elements (kJ/mol) |
| --- | --- | --- | --- |
| La2AgHg | 7.648 | 111.8 | -158 |
| Nd2AgHg | 7.453 | 103.5 | -168 |
| Pm2AgHg | 7.412 | 101.8 | -171 |
| Gd2AgHg | 7.328 | 98.4 | -175 |
| Ho2AgHg | 7.218 | 94.0 | -186 |
| Er2AgHg | 7.192 | 93.0 | -185 |
| Tm2AgHg | 7.172 | 92.2 | -186 |

* * *

Polymorphs of AgHg (±7 meV/atom)

1) P2_13, 38.2 Å³ per formula unit, energy above the lowest 25 meV/atom; a = 5.347 Å
   Ag (0.649, 0.851, 0.149): 7 Hg at 2.81–2.90 Å, 6 Ag at 3.29 Å
   Hg (0.654, 0.654, 0.654): 7 Ag at 2.81–2.90 Å

2) Pm-3m, 37.0 Å³ per formula unit, energy above the lowest 0 meV/atom; a = 3.332 Å
   Ag (0.000, 0.000, 0.000): 8 Hg at 2.89 Å, 6 Ag at 3.33 Å
   Hg (0.500, 0.500, 0.500): 8 Ag at 2.89 Å

* * *

Polymorphs of AgHgO2 (±3 kJ/mol)

A) P2_1/c, 57.0 Å³ per formula unit, relative energy 11.1 kJ/mol
   Ag: 4 O at 2.14 Å
   Hg: 2 O at 2.03 Å
   O: 1 Hg at 2.03 Å, 2 Ag at 2.14 Å
B) P-1, 57.4 Å³ per formula unit, relative energy 0.0 kJ/mol
   Ag: 4 O at 2.18–2.71 Å
   Ag: 4 O at 2.00 Å
   Hg: 6 O at 2.04–2.77 Å
   Hg: 6 O at 2.08–2.68 Å
   O: 2 Ag at 2.01–2.18 Å, 2 Hg at 2.08–2.77 Å
   O: 2 Ag at 2.00–2.71 Å, 4 Hg at 2.04–2.74 Å